Relaxed crystal structures (computed, machine-learned potential, ±0.05 eV per atom)

Sr2Ta2O7
Space group Cmc2_1 (No. 36), 44 atoms in the conventional cell
Cell: a = 3.950 Å, b = 27.068 Å, c = 5.672 Å
Sr ×4; neighbours 12 O at 2.61–2.92 Å
Sr ×4; neighbours 7 O at 2.46–3.15 Å
Ta ×4; neighbours 6 O at 1.87–2.11 Å
Ta ×4; neighbours 6 O at 1.84–2.19 Å
O ×4; neighbours 1 Ta at 1.86 Å, 3 Sr at 2.46–2.51 Å
O ×4; neighbours 2 Ta at 1.87–2.19 Å, 2 Sr at 2.84 Å
O ×4; neighbours 2 Ta at 2.00 Å, 2 Sr at 2.61–3.15 Å
O ×4; neighbours 2 Ta at 1.99 Å, 3 Sr at 2.71–2.86 Å
O ×4; neighbours 2 Ta at 2.03–2.11 Å, 4 Sr at 2.72–2.92 Å
O ×4; neighbours 2 Ta at 1.92–2.12 Å, 2 Sr at 2.61 Å
O ×4; neighbours 1 Ta at 1.84 Å, 3 Sr at 2.49–2.66 Å
Volume 151.6 Å³ per formula unit, formation energy −36.93 eV per formula unit

MgH8C4N6O4
Space group P2_1/c (No. 14), 46 atoms in the conventional cell
Cell: a = 7.326 Å, b = 7.254 Å, c = 9.537 Å, β = 96.87 °
Mg ×2; neighbours 4 O at 2.03–2.11 Å, 2 N at 2.13 Å
H ×4; neighbours 1 O at 0.98 Å
H ×4; neighbours 1 O at 0.97 Å
H ×4; neighbours 1 O at 0.97 Å
H ×4; neighbours 1 O at 0.98 Å
C ×4; neighbours 2 N at 1.17–1.30 Å
C ×4; neighbours 2 N at 1.16–1.30 Å
N ×4; neighbours 1 C at 1.16 Å, 1 Mg at 2.13 Å
N ×4; neighbours 1 C at 1.17 Å
N ×4; neighbours 2 C at 1.30 Å
O ×4; neighbours 2 H at 0.97 Å, 1 Mg at 2.03 Å
O ×4; neighbours 2 H at 0.98 Å, 1 Mg at 2.11 Å
Volume 251.6 Å³ per formula unit, formation energy −13.03 eV per formula unit

* * *

Relaxed crystal structures (±1.2 kcal/mol per atom)

### BaMgVO3
Space group Imm2 (No. 44), 12 atoms in the conventional cell
Cell: a = 3.435 Å, b = 4.245 Å, c = 10.883 Å
Ba ×2 at 0.5000 0.5000 0.6624
Mg ×2 at 0.5000 0.5000 0.9741
V ×2 at 0.0000 0.0000 0.8482
O ×2 at 0.5000 0.0000 0.9648
O ×2 at 0.0000 0.5000 0.8737
O ×2 at 0.0000 0.0000 0.6604
Volume 79.4 Å³ per formula unit, formation energy -358 kcal/mol

---

### W2SeS3
Space group P3m1 (No. 156), 12 atoms in the conventional cell
Cell: a = 3.180 Å, c = 33.657 Å
W ×1 at 0.3333 0.6667 0.0969
W ×1 at 0.3333 0.6667 0.4686
W ×1 at 0.6667 0.3333 0.2798
W ×1 at 0.6667 0.3333 0.6576
Se ×1 at 0.6667 0.3333 0.4179
Se ×1 at 0.6667 0.3333 0.5193
S ×1 at 0.3333 0.6667 0.3262
S ×1 at 0.3333 0.6667 0.7039
S ×1 at 0.6667 0.3333 0.0506
S ×1 at 0.6667 0.3333 0.1433
S ×1 at 0.3333 0.6667 0.2335
S ×1 at 0.3333 0.6667 0.6112
Volume 147.4 Å³ per formula unit, formation energy -111 kcal/mol

---

### Be2OsCu
Space group P4/mmm (No. 123), 4 atoms in the conventional cell
Cell: a = 3.736 Å, c = 2.927 Å
Be ×2 at 0.0000 0.5000 0.5000
Cu ×1 at 0.0000 0.0000 0.0000
Os ×1 at 0.5000 0.5000 0.0000
Volume 40.9 Å³ per formula unit, formation energy -14 kcal/mol

---

### Ca4ErB3O10
Space group Cm (No. 8), 36 atoms in the conventional cell
Cell: a = 8.029 Å, b = 15.945 Å, c = 3.506 Å, β = 101.21 °
Ca ×4 at 0.4395 0.8880 0.7226
Ca ×4 at 0.0593 0.8169 0.0476
Er ×2 at 0.8025 0.0000 0.3997
B ×2 at 0.6706 0.5000 0.0947
B ×4 at 0.2471 0.6936 0.4760
O ×4 at 0.3827 0.6400 0.4705
O ×2 at 0.6317 0.0000 0.8207
O ×4 at 0.2569 0.9253 0.1426
O ×2 at 0.9952 0.0000 0.9979
O ×4 at 0.2701 0.7680 0.6755
O ×4 at 0.0877 0.6732 0.2792
Volume 220.2 Å³ per formula unit, formation energy -1387 kcal/mol

---

### CaMg3C4O12
Space group R32 (No. 155), 60 atoms in the conventional cell
Cell: a = 9.469 Å, c = 7.745 Å
Ca ×3 at 0.0000 0.0000 0.0000
Mg ×9 at 0.1230 0.3333 0.3333
C ×9 at 0.5447 0.0000 0.5000
C ×3 at 0.0000 0.0000 0.5000
O ×18 at 0.6775 0.1354 0.5156
O ×9 at 0.8646 0.8646 0.5000
O ×9 at 0.5911 0.5911 0.5000
Volume 200.5 Å³ per formula unit, formation energy -1095 kcal/mol
Same arrangement of atoms: NdFe3B4O12, CeSc3B4O12, LaFe3B4O12, EuAl3B4O12

---

### Al2Si2O9
Space group P1 (No. 1), 26 atoms in the conventional cell
Cell: a = 5.266 Å, b = 7.203 Å, c = 8.975 Å, α = 87.56 °, β = 89.28 °, γ = 72.85 °
Al ×1 at 0.0594 0.5846 0.5434
Al ×1 at 0.0880 0.5805 0.1763
Al ×1 at 0.5653 0.5622 0.0225
Al ×1 at 0.5149 0.5665 0.7054
Si ×1 at 0.0479 0.9709 0.6710
Si ×1 at 0.0615 0.9342 0.3386
Si ×1 at 0.5858 0.9317 0.1647
Si ×1 at 0.5383 0.9583 0.8381
O ×1 at 0.1688 0.7326 0.6690
O ×1 at 0.0824 0.6978 0.3629
O ×1 at 0.0031 0.0354 0.4968
O ×1 at 0.7711 0.0298 0.7577
O ×1 at 0.8049 0.0203 0.2346
O ×1 at 0.7359 0.7014 0.1392
O ×1 at 0.6082 0.7219 0.8414
O ×1 at 0.4964 0.0345 0.0043
O ×1 at 0.3373 0.9575 0.2769
O ×1 at 0.2678 0.0524 0.7429
O ×1 at 0.2258 0.7088 0.0426
O ×1 at 0.4480 0.4300 0.8699
O ×1 at 0.3876 0.4082 0.5673
O ×1 at 0.4379 0.4592 0.1865
O ×1 at 0.6983 0.6323 0.5427
O ×1 at 0.0408 0.3390 0.1363
O ×1 at 0.8827 0.3492 0.0208
O ×1 at 0.8637 0.4474 0.6389
Volume 162.5 Å³ per formula unit, formation energy -731 kcal/mol

---

### Mg7Mn
Space group P-6m2 (No. 187), 8 atoms in the conventional cell
Cell: a = 6.290 Å, c = 5.039 Å
Mg ×3 at 0.1663 0.3326 0.0000
Mg ×3 at 0.8293 0.1707 0.5000
Mg ×1 at 0.3333 0.6667 0.5000
Mn ×1 at 0.6667 0.3333 0.0000
Volume 172.7 Å³ per formula unit, formation energy 10 kcal/mol
Same arrangement of atoms: Mg7Y, Mg7Co, Mg7Cr, Mg7Nb

---

### HoAsO4
Space group I4_1/amd (No. 141), 24 atoms in the conventional cell, origin choice 2
Cell: a = 7.035 Å, c = 6.265 Å
Ho ×4 at 0.5000 0.7500 0.3750
As ×4 at 0.0000 0.7500 0.6250
O ×16 at 0.0000 0.4314 0.2006
Volume 77.5 Å³ per formula unit, formation energy -379 kcal/mol
Same arrangement of atoms: ScVO4, SmVO4, PrVO4, ErPO4